Crystal structures of K4La6OsI14 (calculated, ±16 kJ/mol)

1) P4/mnc, 1076.8 Å³ per formula unit, energy above the lowest 0.0 kJ/mol; a = 9.959 Å, c = 21.714 Å
   K: 8 I at 3.48–4.27 Å
   La: 5 I at 3.22–3.35 Å
   I: 1 to 3 La at 3.22–3.35 Å, 0 to 4 K at 3.48–4.27 Å

2) Ccce, 1059.5 Å³ per formula unit, energy above the lowest 1.1 kJ/mol; a = 18.070 Å, b = 18.631 Å, c = 25.178 Å
   K: 7 I at 3.40–4.21 Å
   La: 5 I at 3.16–3.45 Å
   I: 0 to 3 La at 3.16–3.45 Å, 1 to 4 K at 3.40–4.21 Å

---

Crystal structures of K4Li7Mn2O8 (±7 meV/atom)

a) Pc, 259.2 Å³ per formula unit, energy above the lowest 2 meV/atom; a = 5.584 Å, b = 8.766 Å, c = 11.383 Å, β = 111.5 °
   K: 8 O at 2.55–3.55 Å
   Li: 2 to 4 O at 1.74–2.23 Å
   Mn: 4 O at 1.84–2.12 Å
   O: 3 to 4 Li at 1.74–2.23 Å, 1 Mn at 1.84–2.12 Å, 2 to 6 K at 2.55–3.55 Å
b) P1, 258.8 Å³ per formula unit, energy above the lowest 0 meV/atom; a = 5.587 Å, b = 8.753 Å, c = 10.679 Å, α = 90.0 °, β = 97.7 °, γ = 90.0 °
   K: 8 O at 2.54–3.54 Å
   Li: 2 to 4 O at 1.74–2.25 Å
   Mn: 4 O at 1.85–2.12 Å
   O: 3 to 4 Li at 1.74–2.25 Å, 1 Mn at 1.85–2.12 Å, 2 to 6 K at 2.54–3.54 Å

---

Crystal structures of K4LiC2O6

1) P1, 300.3 Å³ per formula unit, relative energy 24 meV/atom; a = 5.752 Å, b = 6.362 Å, c = 9.108 Å, α = 82.1 °, β = 76.0 °, γ = 68.4 °
   K: 3 to 6 O at 2.59–3.07 Å
   Li: 4 O at 1.92–1.96 Å
   C: 3 O at 1.26–1.30 Å
   O: 1 C at 1.26–1.30 Å, 0 to 1 Li at 1.92–1.96 Å, 3 to 4 K at 2.59–3.07 Å

2) Cm, 277.2 Å³ per formula unit, relative energy 0 meV/atom; a = 9.320 Å, b = 5.381 Å, c = 11.056 Å, β = 90.4 °
   K: 3 to 6 O at 2.59–2.86 Å
   Li: 3 O at 1.90 Å
   C: 3 O at 1.29 Å
   O: 1 C at 1.29 Å, 0 to 1 Li at 1.90 Å, 3 to 4 K at 2.59–2.86 Å

---

Crystal structures of K4LiH3S4O16 (±4 kcal/mol)

a) P4_1, 382.2 Å³ per formula unit, energy above the lowest 0.0 kcal/mol
   K: 8 to 10 O at 2.66–3.54 Å
   Li: 4 O at 1.87–1.91 Å
   H: 1 O at 0.99–1.02 Å
   S: 4 O at 1.44–1.56 Å
   O: 0 to 1 H at 0.99–1.02 Å, 1 S at 1.44–1.56 Å, 1 to 3 K at 2.66–3.54 Å, 0 to 1 Li at 1.87–1.91 Å
b) P4_1, 383.0 Å³ per formula unit, energy above the lowest 10.4 kcal/mol
   K: 8 to 10 O at 2.67–3.53 Å
   Li: 4 O at 1.88–1.94 Å
   H: 1 O at 0.99–1.04 Å
   S: 4 O at 1.44–1.56 Å
   O: 1 S at 1.44–1.56 Å, 0 to 1 Li at 1.88–1.94 Å, 1 to 3 K at 2.67–3.53 Å, 0 to 1 H at 0.99–1.04 Å